Crystal structure (calculated, ±0.7 kcal/mol per atom)

### Mn3FeP6O24
Space group R3 (No. 146), 102 atoms in the conventional cell
Cell: a = 7.990 Å, c = 21.292 Å
Mn ×3; neighbours 6 O at 1.85–1.89 Å
Mn ×3; neighbours 6 O at 1.86 Å
Mn ×3; neighbours 6 O at 1.85 Å
Fe ×3; neighbours 6 O at 1.84–1.86 Å
P ×9; neighbours 4 O at 1.51–1.57 Å
P ×9; neighbours 4 O at 1.52–1.55 Å
O ×9; neighbours 1 P at 1.52 Å, 1 Mn at 1.86 Å
O ×9; neighbours 1 P at 1.52 Å, 1 Mn at 1.89 Å
O ×9; neighbours 1 P at 1.52 Å, 1 Mn at 1.86 Å
O ×9; neighbours 1 P at 1.57 Å, 1 Fe at 1.84 Å
O ×9; neighbours 1 P at 1.53 Å, 1 Mn at 1.85 Å
O ×9; neighbours 1 P at 1.55 Å, 1 Fe at 1.86 Å
O ×9; neighbours 1 P at 1.52 Å, 1 Mn at 1.86 Å
O ×9; neighbours 1 P at 1.51 Å, 1 Mn at 1.85 Å
Volume 392.4 Å³ per formula unit, formation energy -1553 kcal/mol
Same arrangement of atoms: CrV3P6O24, CoSb3P6O24, MgCr3S6O24, Co3WP6O24

* * *

Crystal structures (±0.03 eV per atom)

### MnFe2P3O12
Space group Pm (No. 6), 72 atoms in the conventional cell
Cell: a = 4.757 Å, b = 17.371 Å, c = 9.710 Å, β = 90.32 °
Mn ×1 at 0.5728 0.0000 0.2192; neighbours 6 O at 1.85–2.26 Å
Mn ×2 at 0.5722 0.3334 0.2203; neighbours 6 O at 1.85–2.24 Å
Mn ×1 at 0.9247 0.0000 0.7182; neighbours 6 O at 1.85–2.25 Å
Fe ×2 at 0.9460 0.3337 0.7265; neighbours 6 O at 1.91–2.14 Å
Fe ×2 at 0.4443 0.1668 0.7753; neighbours 6 O at 1.90–2.14 Å
Fe ×1 at 0.4464 0.5000 0.7751; neighbours 6 O at 1.90–2.12 Å
Fe ×2 at 0.0573 0.1672 0.2765; neighbours 6 O at 1.91–2.13 Å
Fe ×1 at 0.0570 0.5000 0.2764; neighbours 6 O at 1.92–2.13 Å
P ×1 at 0.1016 0.0000 0.4053; neighbours 4 O at 1.52–1.55 Å
P ×2 at 0.1056 0.3337 0.4050; neighbours 4 O at 1.51–1.55 Å
P ×1 at 0.3982 0.0000 0.9041; neighbours 4 O at 1.52–1.55 Å
P ×2 at 0.3971 0.3335 0.9095; neighbours 4 O at 1.51–1.56 Å
P ×2 at 0.8902 0.1681 0.5923; neighbours 4 O at 1.51–1.56 Å
P ×1 at 0.8909 0.5000 0.5931; neighbours 4 O at 1.51–1.56 Å
P ×2 at 0.6072 0.1666 0.0925; neighbours 4 O at 1.50–1.56 Å
P ×1 at 0.6063 0.5000 0.0925; neighbours 4 O at 1.50–1.56 Å
O ×1 at 0.7844 0.0000 0.3798; neighbours 1 P at 1.53 Å, 1 Mn at 1.85 Å
O ×2 at 0.7883 0.3336 0.3788; neighbours 1 P at 1.53 Å, 1 Mn at 1.85 Å
O ×1 at 0.7148 0.0000 0.8784; neighbours 1 P at 1.53 Å, 1 Mn at 1.85 Å
O ×2 at 0.7095 0.3336 0.8849; neighbours 1 P at 1.51 Å, 1 Fe at 1.91 Å
O ×2 at 0.2028 0.1677 0.6185; neighbours 1 P at 1.51 Å, 1 Fe at 1.90 Å
O ×1 at 0.2038 0.5000 0.6194; neighbours 1 P at 1.51 Å, 1 Fe at 1.90 Å
O ×2 at 0.2956 0.1664 0.1184; neighbours 1 P at 1.50 Å, 1 Fe at 1.91 Å
O ×1 at 0.2946 0.5000 0.1177; neighbours 1 P at 1.50 Å, 1 Fe at 1.92 Å
O ×2 at 0.2476 0.9310 0.3348; neighbours 1 P at 1.55 Å, 1 Fe at 2.01 Å, 1 Mn at 2.26 Å
O ×2 at 0.2507 0.2646 0.3333; neighbours 1 P at 1.55 Å, 1 Fe at 2.00 Å, 1 Mn at 2.23 Å
O ×2 at 0.2504 0.5972 0.3335; neighbours 1 P at 1.55 Å, 1 Fe at 2.00 Å, 1 Mn at 2.24 Å
O ×2 at 0.2514 0.0691 0.8331; neighbours 1 P at 1.55 Å, 1 Fe at 2.01 Å, 1 Mn at 2.25 Å
O ×2 at 0.2470 0.4019 0.8353; neighbours 1 P at 1.56 Å, 2 Fe at 2.04–2.13 Å
O ×2 at 0.2466 0.7348 0.8353; neighbours 1 P at 1.56 Å, 2 Fe at 2.04–2.14 Å
O ×2 at 0.7408 0.0996 0.6667; neighbours 1 P at 1.56 Å, 1 Mn at 2.00 Å, 1 Fe at 2.12 Å
O ×2 at 0.7438 0.4315 0.6685; neighbours 1 P at 1.56 Å, 2 Fe at 2.03–2.12 Å
O ×2 at 0.7429 0.7637 0.6681; neighbours 1 P at 1.56 Å, 2 Fe at 2.03–2.14 Å
O ×2 at 0.7584 0.2348 0.1670; neighbours 1 P at 1.56 Å, 1 Mn at 2.00 Å, 1 Fe at 2.12 Å
O ×2 at 0.7579 0.5681 0.1669; neighbours 1 P at 1.56 Å, 1 Mn at 1.99 Å, 1 Fe at 2.13 Å
O ×2 at 0.7588 0.9015 0.1671; neighbours 1 P at 1.56 Å, 1 Mn at 1.99 Å, 1 Fe at 2.13 Å
O ×1 at 0.3510 0.0000 0.0590; neighbours 1 P at 1.52 Å, 1 Mn at 1.87 Å
O ×2 at 0.3394 0.3334 0.0633; neighbours 1 P at 1.52 Å, 1 Mn at 1.88 Å
O ×1 at 0.1498 0.0000 0.5606; neighbours 1 P at 1.52 Å, 1 Mn at 1.87 Å
O ×2 at 0.1550 0.3337 0.5589; neighbours 1 P at 1.51 Å, 1 Fe at 1.91 Å
O ×2 at 0.6676 0.1669 0.9401; neighbours 1 P at 1.51 Å, 1 Fe at 1.92 Å
O ×1 at 0.6670 0.5000 0.9401; neighbours 1 P at 1.51 Å, 1 Fe at 1.91 Å
O ×2 at 0.8288 0.1679 0.4398; neighbours 1 P at 1.51 Å, 1 Fe at 1.93 Å
O ×1 at 0.8299 0.5000 0.4406; neighbours 1 P at 1.51 Å, 1 Fe at 1.93 Å
Volume 200.6 Å³ per formula unit, formation energy −40.58 eV per formula unit

---

### MnFe3P4O16
Space group Pc (No. 7), 48 atoms in the conventional cell
Cell: a = 7.497 Å, b = 9.728 Å, c = 7.485 Å, β = 101.11 °
Mn ×2 at 0.5915 0.5316 0.8367; neighbours 6 O at 1.85–2.25 Å
Fe ×2 at 0.0956 0.5245 0.3508; neighbours 6 O at 1.91–2.13 Å
Fe ×2 at 0.4015 0.0242 0.6519; neighbours 6 O at 1.90–2.13 Å
Fe ×2 at 0.9009 0.0245 0.1502; neighbours 6 O at 1.90–2.14 Å
P ×2 at 0.8229 0.6573 0.5706; neighbours 4 O at 1.51–1.56 Å
P ×2 at 0.3233 0.6544 0.0758; neighbours 4 O at 1.51–1.56 Å
P ×2 at 0.1779 0.1569 0.9278; neighbours 4 O at 1.51–1.57 Å
P ×2 at 0.6767 0.1586 0.4265; neighbours 4 O at 1.51–1.56 Å
O ×2 at 0.7052 0.6876 0.9555; neighbours 1 P at 1.52 Å, 1 Mn at 1.88 Å
O ×2 at 0.2105 0.6912 0.4572; neighbours 1 P at 1.51 Å, 1 Fe at 1.93 Å
O ×2 at 0.9779 0.6327 0.7293; neighbours 1 P at 1.51 Å, 1 Fe at 1.91 Å
O ×2 at 0.4826 0.6276 0.2312; neighbours 1 P at 1.52 Å, 1 Mn at 1.85 Å
O ×2 at 0.3490 0.5820 0.8975; neighbours 1 P at 1.55 Å, 1 Mn at 2.02 Å, 1 Fe at 2.13 Å
O ×2 at 0.6457 0.5835 0.5987; neighbours 1 P at 1.56 Å, 2 Mn at 1.97–2.23 Å
O ×2 at 0.1466 0.5811 0.1048; neighbours 1 P at 1.56 Å, 2 Fe at 2.03–2.13 Å
O ×2 at 0.8553 0.5850 0.3947; neighbours 1 P at 1.55 Å, 1 Fe at 1.98 Å, 1 Mn at 2.25 Å
O ×2 at 0.2969 0.1929 0.5503; neighbours 1 P at 1.51 Å, 1 Fe at 1.91 Å
O ×2 at 0.7925 0.1896 0.0419; neighbours 1 P at 1.52 Å, 1 Fe at 1.91 Å
O ×2 at 0.5206 0.1335 0.2701; neighbours 1 P at 1.51 Å, 1 Fe at 1.90 Å
O ×2 at 0.0214 0.1313 0.7718; neighbours 1 P at 1.51 Å, 1 Fe at 1.90 Å
O ×2 at 0.3541 0.0803 0.8997; neighbours 1 P at 1.57 Å, 2 Fe at 2.03–2.11 Å
O ×2 at 0.6488 0.0848 0.6041; neighbours 1 P at 1.56 Å, 2 Fe at 2.04–2.14 Å
O ×2 at 0.1488 0.0820 0.1047; neighbours 1 P at 1.56 Å, 2 Fe at 2.03–2.13 Å
O ×2 at 0.8538 0.0848 0.3983; neighbours 1 P at 1.56 Å, 2 Fe at 2.04–2.13 Å
Volume 267.8 Å³ per formula unit, formation energy −53.84 eV per formula unit

---

### MnFe2P2O16
Space group P-1 (No. 2), 42 atoms in the conventional cell
Cell: a = 7.672 Å, b = 8.340 Å, c = 9.856 Å, α = 91.83 °, β = 109.60 °, γ = 101.76 °
Mn ×2 at 0.8060 0.1430 0.5266; neighbours 4 O at 1.57–1.78 Å
Fe ×2 at 0.2550 0.1417 0.9486; neighbours 5 O at 1.88–2.01 Å
Fe ×2 at 0.7177 0.4366 0.0524; neighbours 6 O at 1.88–2.24 Å
P ×2 at 0.6030 0.1127 0.2115; neighbours 4 O at 1.51–1.58 Å
P ×2 at 0.8972 0.2822 0.8292; neighbours 4 O at 1.51–1.58 Å
O ×2 at 0.5977 0.1247 0.3704; neighbours 1 P at 1.58 Å, 1 Mn at 1.78 Å
O ×2 at 0.3967 0.0530 0.1117; neighbours 1 P at 1.52 Å, 1 Fe at 1.88 Å
O ×2 at 0.6945 0.2821 0.1863; neighbours 1 P at 1.51 Å, 1 Fe at 1.90 Å
O ×2 at 0.7204 0.9878 0.2037; neighbours 1 P at 1.52 Å, 1 Fe at 1.90 Å
O ×2 at 0.9936 0.1400 0.8805; neighbours 1 P at 1.53 Å, 1 Fe at 1.89 Å
O ×2 at 0.7800 0.3167 0.9179; neighbours 1 P at 1.51 Å, 1 Fe at 1.88 Å
O ×2 at 0.7488 0.2241 0.6711; neighbours 1 P at 1.58 Å, 1 Mn at 1.78 Å
O ×2 at 0.0407 0.4335 0.8214; neighbours 1 P at 1.52 Å, 1 Fe at 1.93 Å
O ×2 at 0.4200 0.3526 0.9377; neighbours 1 O at 1.51 Å, 3 Fe at 1.98–2.24 Å
O ×2 at 0.7780 0.6632 0.6989; neighbours 1 O at 1.21 Å
O ×2 at 0.8459 0.9684 0.5577; neighbours 1 Mn at 1.57 Å
O ×2 at 0.3659 0.4920 0.5974; neighbours 1 O at 1.20 Å
O ×2 at 0.9738 0.2725 0.5079; neighbours 1 Mn at 1.57 Å
O ×2 at 0.5893 0.6343 0.3652; neighbours 1 O at 1.20 Å
O ×2 at 0.6642 0.6296 0.9464; neighbours 1 O at 1.51 Å, 2 Fe at 1.98–2.01 Å
O ×2 at 0.0977 0.2374 0.2105; neighbours 1 O at 1.21 Å
Volume 289.1 Å³ per formula unit, formation energy −28.80 eV per formula unit

---

### Mn3FeP4O16
Space group Cm (No. 8), 96 atoms in the conventional cell
Cell: a = 19.281 Å, b = 11.681 Å, c = 4.757 Å, β = 90.03 °
Mn ×4 at 0.7659 0.7492 0.0774; neighbours 6 O at 1.85–2.26 Å
Mn ×4 at 0.0159 0.2495 0.4223; neighbours 6 O at 1.85–2.28 Å
Mn ×2 at 0.2335 0.5000 0.5761; neighbours 6 O at 1.85–2.25 Å
Mn ×2 at 0.4822 0.5000 0.9170; neighbours 6 O at 1.85–2.25 Å
Fe ×2 at 0.7366 0.5000 0.5614; neighbours 6 O at 1.91–2.13 Å
Fe ×2 at 0.9875 0.5000 0.9434; neighbours 6 O at 1.92–2.14 Å
P ×2 at 0.3271 0.5000 0.1041; neighbours 4 O at 1.52–1.55 Å
P ×2 at 0.8291 0.5000 0.1127; neighbours 4 O at 1.51–1.56 Å
P ×2 at 0.0798 0.5000 0.3940; neighbours 4 O at 1.50–1.56 Å
P ×2 at 0.5762 0.5000 0.3896; neighbours 4 O at 1.51–1.55 Å
P ×4 at 0.1724 0.7515 0.6047; neighbours 4 O at 1.52–1.55 Å
P ×4 at 0.9223 0.7477 0.8953; neighbours 4 O at 1.52–1.55 Å
O ×2 at 0.4050 0.5000 0.1537; neighbours 1 P at 1.52 Å, 1 Mn at 1.87 Å
O ×2 at 0.9059 0.5000 0.1740; neighbours 1 P at 1.51 Å, 1 Fe at 1.92 Å
O ×4 at 0.7915 0.6014 0.2627; neighbours 1 P at 1.56 Å, 1 Mn at 2.00 Å, 1 Fe at 2.13 Å
O ×4 at 0.2918 0.6025 0.2522; neighbours 1 P at 1.55 Å, 2 Mn at 1.99–2.25 Å
O ×4 at 0.9350 0.7485 0.2117; neighbours 1 P at 1.53 Å, 1 Mn at 1.85 Å
O ×4 at 0.1851 0.2491 0.2882; neighbours 1 P at 1.53 Å, 1 Mn at 1.85 Å
O ×4 at 0.0430 0.6014 0.2424; neighbours 1 P at 1.56 Å, 1 Mn at 2.01 Å, 1 Fe at 2.14 Å
O ×4 at 0.0402 0.1025 0.2429; neighbours 1 P at 1.55 Å, 2 Mn at 1.97–2.25 Å
O ×2 at 0.6535 0.5000 0.3401; neighbours 1 P at 1.51 Å, 1 Fe at 1.92 Å
O ×2 at 0.1573 0.5000 0.3336; neighbours 1 P at 1.52 Å, 1 Mn at 1.87 Å
O ×4 at 0.0943 0.7509 0.6532; neighbours 1 P at 1.52 Å, 1 Mn at 1.87 Å
O ×4 at 0.2078 0.3513 0.7514; neighbours 1 P at 1.55 Å, 2 Mn at 1.99–2.25 Å
O ×4 at 0.7078 0.3539 0.7524; neighbours 1 P at 1.55 Å, 1 Fe at 2.01 Å, 1 Mn at 2.26 Å
O ×2 at 0.5627 0.5000 0.7056; neighbours 1 P at 1.53 Å, 1 Mn at 1.85 Å
O ×2 at 0.0677 0.5000 0.7062; neighbours 1 P at 1.50 Å, 1 Fe at 1.92 Å
O ×2 at 0.3142 0.5000 0.7882; neighbours 1 P at 1.52 Å, 1 Mn at 1.85 Å
O ×2 at 0.8161 0.5000 0.8006; neighbours 1 P at 1.51 Å, 1 Fe at 1.91 Å
O ×4 at 0.9583 0.3549 0.7501; neighbours 1 P at 1.55 Å, 1 Fe at 2.01 Å, 1 Mn at 2.28 Å
O ×4 at 0.9572 0.8503 0.7463; neighbours 1 P at 1.55 Å, 2 Mn at 1.99–2.24 Å
O ×4 at 0.8443 0.7473 0.8466; neighbours 1 P at 1.52 Å, 1 Mn at 1.87 Å
Volume 267.8 Å³ per formula unit, formation energy −55.45 eV per formula unit